Crystal structures (calculated, ±1.2 kcal/mol per atom)

Li7Co3Mn2O12
Space group Pm (No. 6), 24 atoms in the conventional cell
Cell: a = 5.719 Å, b = 2.810 Å, c = 12.357 Å, β = 102.34 °
Li ×1; neighbours 6 O at 1.90–2.40 Å
Li ×1; neighbours 6 O at 1.95–2.17 Å
Li ×1; neighbours 6 O at 1.95–2.14 Å
Li ×1; neighbours 6 O at 1.98–2.11 Å
Li ×1; neighbours 6 O at 1.92–2.16 Å
Li ×1; neighbours 6 O at 1.93–2.38 Å
Li ×1; neighbours 6 O at 1.96–2.10 Å
Mn ×1; neighbours 6 O at 1.75–2.04 Å, 2 Mn at 2.81 Å
Mn ×1; neighbours 6 O at 1.85–1.95 Å, 2 Mn at 2.81 Å
Co ×1; neighbours 6 O at 1.83–2.05 Å
Co ×1; neighbours 6 O at 1.88–1.94 Å
Co ×1; neighbours 6 O at 1.90–1.93 Å
O ×1; neighbours 1 Co at 1.90 Å, 2 Mn at 1.95 Å, 3 Li at 2.15–2.17 Å
O ×1; neighbours 1 Mn at 1.75 Å, 5 Li at 1.93–2.10 Å
O ×1; neighbours 3 Co at 1.88–1.91 Å, 3 Li at 2.09–2.40 Å
O ×1; neighbours 2 Co at 1.93 Å, 1 Mn at 1.95 Å, 3 Li at 2.11–2.14 Å
O ×1; neighbours 2 Mn at 1.91 Å, 1 Co at 2.05 Å, 3 Li at 2.10 Å
O ×1; neighbours 2 Co at 1.89 Å, 4 Li at 1.92–2.03 Å
O ×1; neighbours 2 Mn at 1.90 Å, 4 Li at 1.95–2.10 Å
O ×1; neighbours 1 Co at 1.83 Å, 5 Li at 1.90–1.96 Å
O ×1; neighbours 2 Co at 1.91 Å, 3 Li at 1.98–2.12 Å, 1 Mn at 2.04 Å
O ×1; neighbours 3 Co at 1.91–1.93 Å, 3 Li at 2.09–2.16 Å
O ×1; neighbours 2 Mn at 1.92 Å, 1 Co at 1.94 Å, 3 Li at 2.09–2.38 Å
O ×1; neighbours 1 Mn at 1.85 Å, 2 Co at 1.97 Å, 3 Li at 2.13–2.20 Å
Volume 194.0 Å³ per formula unit, formation energy -1062 kcal/mol

NaMg30BO31
Space group Pmm2 (No. 25), 63 atoms in the conventional cell
Cell: a = 8.294 Å, b = 8.502 Å, c = 8.409 Å
Na ×1; neighbours 5 O at 2.20–2.78 Å
Mg ×1; neighbours 6 O at 2.06–2.12 Å
Mg ×1; neighbours 6 O at 1.98–2.15 Å
Mg ×1; neighbours 5 O at 2.06–2.13 Å
Mg ×1; neighbours 6 O at 1.94–2.19 Å
Mg ×1; neighbours 6 O at 2.07–2.12 Å
Mg ×1; neighbours 6 O at 2.06–2.13 Å
Mg ×4; neighbours 6 O at 2.02–2.28 Å
Mg ×4; neighbours 6 O at 2.07–2.13 Å
Mg ×2; neighbours 5 O at 1.95–2.27 Å
Mg ×2; neighbours 6 O at 2.06–2.14 Å
Mg ×2; neighbours 6 O at 2.03–2.20 Å
Mg ×2; neighbours 6 O at 2.06–2.15 Å
Mg ×2; neighbours 5 O at 2.08–2.12 Å
Mg ×2; neighbours 6 O at 2.06–2.19 Å
Mg ×2; neighbours 6 O at 2.08–2.13 Å
Mg ×2; neighbours 6 O at 2.03–2.23 Å
B ×1; neighbours 3 O at 1.44 Å
O ×1; neighbours 5 Mg at 1.94–2.09 Å
O ×1; neighbours 6 Mg at 2.08–2.12 Å
O ×1; neighbours 6 Mg at 2.06–2.17 Å
O ×1; neighbours 5 Mg at 2.03–2.12 Å, 1 Na at 2.20 Å
O ×1; neighbours 1 B at 1.45 Å, 5 Mg at 2.12–2.23 Å
O ×1; neighbours 6 Mg at 2.06–2.13 Å
O ×1; neighbours 6 Mg at 2.03–2.15 Å
O ×4; neighbours 6 Mg at 2.06–2.14 Å
O ×4; neighbours 6 Mg at 2.07–2.15 Å
O ×2; neighbours 1 B at 1.44 Å, 4 Mg at 2.20–2.28 Å, 1 Na at 2.78 Å
O ×2; neighbours 6 Mg at 2.06–2.11 Å
O ×2; neighbours 6 Mg at 2.03–2.13 Å
O ×2; neighbours 6 Mg at 2.07–2.13 Å
O ×2; neighbours 5 Mg at 2.06–2.13 Å, 1 Na at 2.20 Å
O ×2; neighbours 5 Mg at 1.98–2.11 Å
O ×2; neighbours 6 Mg at 2.07–2.13 Å
O ×2; neighbours 6 Mg at 2.07–2.19 Å
Volume 593.0 Å³ per formula unit, formation energy -4303 kcal/mol

Mg14CeMn
Space group Amm2 (No. 38), 32 atoms in the conventional cell
Cell: a = 10.310 Å, b = 6.342 Å, c = 11.452 Å
Ce ×2; neighbours 2 Mn at 3.18 Å, 14 Mg at 3.22–4.31 Å
Mg ×2; neighbours 12 Mg at 3.16–3.29 Å
Mg ×2; neighbours 12 Mg at 3.13–3.28 Å
Mg ×4; neighbours 2 Mn at 3.04–3.51 Å, 8 Mg at 3.08–3.27 Å, 2 Ce at 3.25–3.30 Å
Mg ×4; neighbours 12 Mg at 3.10–3.34 Å
Mg ×8; neighbours 10 Mg at 3.13–3.35 Å, 1 Mn at 3.17 Å, 1 Ce at 3.26 Å
Mg ×4; neighbours 1 Mn at 3.06 Å, 11 Mg at 3.14–3.35 Å, 2 Ce at 4.31 Å
Mg ×4; neighbours 11 Mg at 3.10–3.32 Å, 1 Ce at 3.22 Å
Mn ×2; neighbours 10 Mg at 3.04–3.51 Å, 2 Ce at 3.18 Å
Volume 374.4 Å³ per formula unit, formation energy 13 kcal/mol

Ca4Be4P4O17F3
Space group P1 (No. 1), 32 atoms in the conventional cell
Cell: a = 4.744 Å, b = 7.651 Å, c = 9.692 Å, α = 90.07 °, β = 90.87 °, γ = 90.03 °
Ca ×1; neighbours 7 O at 2.35–2.69 Å, 1 F at 2.39 Å
Ca ×1; neighbours 7 O at 2.34–2.66 Å, 1 F at 2.44 Å
Ca ×1; neighbours 6 O at 2.34–2.66 Å, 2 F at 2.38–2.49 Å
Ca ×1; neighbours 6 O at 2.36–2.64 Å, 2 F at 2.39–2.48 Å
Be ×1; neighbours 4 O at 1.60–1.64 Å
Be ×1; neighbours 1 F at 1.56 Å, 3 O at 1.59–1.64 Å
Be ×1; neighbours 1 F at 1.55 Å, 3 O at 1.59–1.65 Å
Be ×1; neighbours 1 F at 1.56 Å, 3 O at 1.59–1.64 Å
P ×1; neighbours 4 O at 1.51–1.55 Å
P ×1; neighbours 4 O at 1.51–1.55 Å
P ×1; neighbours 4 O at 1.51–1.55 Å
P ×1; neighbours 4 O at 1.51–1.55 Å
O ×1; neighbours 1 P at 1.55 Å, 1 Be at 1.64 Å, 2 Ca at 2.59–2.69 Å
O ×1; neighbours 1 P at 1.55 Å, 1 Be at 1.64 Å, 2 Ca at 2.57–2.66 Å
O ×1; neighbours 1 P at 1.55 Å, 1 Be at 1.65 Å, 2 Ca at 2.56–2.66 Å
O ×1; neighbours 1 P at 1.55 Å, 1 Be at 1.64 Å, 2 Ca at 2.57–2.64 Å
O ×1; neighbours 1 P at 1.54 Å, 1 Be at 1.59 Å, 1 Ca at 2.43 Å
O ×1; neighbours 1 P at 1.54 Å, 1 Be at 1.60 Å, 1 Ca at 2.41 Å
O ×1; neighbours 1 P at 1.54 Å, 1 Be at 1.59 Å, 1 Ca at 2.43 Å
O ×1; neighbours 1 P at 1.54 Å, 1 Be at 1.59 Å, 1 Ca at 2.44 Å
O ×1; neighbours 1 P at 1.51 Å, 2 Ca at 2.36–2.38 Å
O ×1; neighbours 1 P at 1.51 Å, 2 Ca at 2.34–2.37 Å
O ×1; neighbours 1 P at 1.51 Å, 2 Ca at 2.34–2.37 Å
O ×1; neighbours 1 P at 1.51 Å, 2 Ca at 2.35–2.38 Å
O ×1; neighbours 1 P at 1.54 Å, 1 Be at 1.61 Å, 1 Ca at 2.43 Å
O ×1; neighbours 1 P at 1.54 Å, 1 Be at 1.60 Å, 1 Ca at 2.43 Å
O ×1; neighbours 1 P at 1.54 Å, 1 Be at 1.60 Å, 1 Ca at 2.44 Å
O ×1; neighbours 1 P at 1.54 Å, 1 Be at 1.60 Å, 1 Ca at 2.44 Å
O ×1; neighbours 1 Be at 1.62 Å, 2 Ca at 2.40–2.47 Å
F ×1; neighbours 1 Be at 1.56 Å, 2 Ca at 2.39–2.44 Å
F ×1; neighbours 1 Be at 1.55 Å, 2 Ca at 2.39–2.49 Å
F ×1; neighbours 1 Be at 1.56 Å, 2 Ca at 2.38–2.48 Å
Volume 351.8 Å³ per formula unit, formation energy -2338 kcal/mol

SmRu2CP
Space group Cmcm (No. 63), 20 atoms in the conventional cell
Cell: a = 3.811 Å, b = 10.959 Å, c = 7.039 Å
Sm ×4; neighbours 4 C at 2.64 Å, 3 P at 3.03–3.10 Å, 10 Ru at 3.16–3.44 Å, 4 Sm at 3.66–3.81 Å
P ×4; neighbours 6 Ru at 2.42–2.45 Å, 3 Sm at 3.03–3.10 Å
Ru ×8; neighbours 1 C at 1.87 Å, 3 P at 2.42–2.45 Å, 3 Ru at 2.75 Å, 5 Sm at 3.16–3.44 Å
C ×4; neighbours 2 Ru at 1.87 Å, 4 Sm at 2.64 Å
Volume 73.5 Å³ per formula unit, formation energy -79 kcal/mol

MgV4W2O12
Space group P-4 (No. 81), 19 atoms in the conventional cell
Cell: a = 4.794 Å, c = 8.740 Å
Mg ×1; neighbours 4 O at 1.89 Å
V ×2; neighbours 6 O at 1.94–2.09 Å, 1 V at 2.77 Å
V ×2; neighbours 6 O at 2.02–2.07 Å, 1 V at 2.77 Å, 1 W at 2.81 Å
W ×2; neighbours 6 O at 1.86–2.03 Å, 1 V at 2.81 Å
O ×4; neighbours 1 Mg at 1.89 Å, 1 W at 2.03 Å, 2 V at 2.07–2.09 Å
O ×4; neighbours 1 W at 1.86 Å, 2 V at 2.02–2.06 Å
O ×4; neighbours 2 V at 1.94–2.07 Å, 1 W at 1.95 Å
Volume 200.9 Å³ per formula unit, formation energy -1025 kcal/mol

ZrNO6
Space group P1 (No. 1), 16 atoms in the conventional cell
Cell: a = 5.941 Å, b = 5.983 Å, c = 8.024 Å, α = 70.99 °, β = 70.41 °, γ = 73.66 °
Zr ×1; neighbours 7 O at 1.91–2.59 Å
Zr ×1; neighbours 7 O at 1.91–2.57 Å
N ×1; neighbours 2 O at 1.18–1.21 Å
N ×1; neighbours 2 O at 1.18–1.21 Å
O ×1; neighbours 2 Zr at 1.91–2.03 Å
O ×1; neighbours 2 Zr at 1.91–2.03 Å
O ×1; neighbours 1 O at 1.53 Å, 2 Zr at 2.14 Å
O ×1; neighbours 1 O at 1.53 Å, 2 Zr at 2.13 Å
O ×1; neighbours 1 O at 1.53 Å, 2 Zr at 2.14 Å
O ×1; neighbours 1 O at 1.53 Å, 2 Zr at 2.15 Å
O ×1; neighbours 1 N at 1.21 Å, 1 Zr at 2.59 Å
O ×1; neighbours 1 N at 1.21 Å, 1 Zr at 2.57 Å
O ×1; neighbours 1 N at 1.18 Å
O ×1; neighbours 1 N at 1.18 Å
O ×1; neighbours 1 O at 1.21 Å
O ×1; neighbours 1 O at 1.21 Å
Volume 124.6 Å³ per formula unit, formation energy -214 kcal/mol

La3Ni2Sn7
Space group Cmmm (No. 65), 24 atoms in the conventional cell
Cell: a = 4.574 Å, b = 27.468 Å, c = 4.592 Å
La ×4; neighbours 10 Sn at 3.38–3.51 Å, 4 Ni at 3.59 Å, 6 La at 4.27–4.59 Å
La ×2; neighbours 12 Sn at 3.24–3.36 Å, 2 Ni at 3.52 Å, 4 La at 4.57–4.59 Å
Ni ×4; neighbours 5 Sn at 2.49–2.53 Å, 5 La at 3.52–3.59 Å
Sn ×4; neighbours 2 Ni at 2.52 Å, 6 Sn at 3.24–3.36 Å, 4 La at 3.35–3.48 Å
Sn ×4; neighbours 1 Ni at 2.49 Å, 2 Sn at 2.86 Å, 6 La at 3.38–3.51 Å
Sn ×2; neighbours 4 La at 3.24 Å, 8 Sn at 3.35 Å
Sn ×4; neighbours 2 Ni at 2.53 Å, 6 Sn at 3.24–3.35 Å, 4 La at 3.36–3.47 Å
Volume 288.4 Å³ per formula unit, formation energy -204 kcal/mol